## Li2AlFeO4 polymorphs (computed, ±1.2 kcal/mol)

A) Pca2_1, 86.7 Å³ per formula unit, energy above the lowest 12.4 kcal/mol
   Li: 3 to 4 O at 1.89–2.25 Å
   Al: 4 O at 1.75–1.77 Å
   Fe: 4 O at 1.84–1.89 Å
   O: 0 to 2 Al at 1.75–1.77 Å, 0 to 2 Fe at 1.84–1.89 Å, 1 to 2 Li at 1.89–2.25 Å
B) P2_1/c, 77.9 Å³ per formula unit, energy above the lowest 1.9 kcal/mol
   Li: 5 O at 1.98–2.08 Å
   Al: 5 O at 1.78–1.99 Å
   Fe: 5 O at 1.88–2.06 Å
   O: 1 to 2 Al at 1.78–1.99 Å, 1 to 2 Fe at 1.88–2.06 Å, 2 to 3 Li at 1.98–2.08 Å
C) Pc, 83.8 Å³ per formula unit, energy above the lowest 0.0 kcal/mol
   Li: 4 O at 1.95–2.00 Å
   Al: 4 O at 1.76 Å
   Fe: 4 O at 1.87 Å
   O: 1 Al at 1.76 Å, 1 Fe at 1.87 Å, 2 Li at 1.95–2.00 Å
D) Pna2_1, 83.4 Å³ per formula unit, energy above the lowest 1.3 kcal/mol
   Li: 4 O at 1.94–2.01 Å
   Al: 4 O at 1.77 Å
   Fe: 4 O at 1.87–1.88 Å
   O: 1 Al at 1.77 Å, 1 Fe at 1.87–1.88 Å, 2 Li at 1.94–2.01 Å
E) Pnma, 83.5 Å³ per formula unit, energy above the lowest 1.5 kcal/mol
   Li: 4 O at 1.93–2.00 Å
   Al: 4 O at 1.76 Å
   Fe: 4 O at 1.88 Å
   O: 1 Al at 1.76 Å, 1 Fe at 1.88 Å, 2 Li at 1.93–2.00 Å
F) Pna2_1, 85.0 Å³ per formula unit, energy above the lowest 1.6 kcal/mol
   Li: 4 O at 1.93–2.09 Å
   Al: 4 O at 1.76 Å
   Fe: 4 O at 1.87–1.89 Å
   O: 1 Al at 1.76 Å, 1 Fe at 1.87–1.89 Å, 2 Li at 1.93–2.09 Å